# Relaxed crystal structures (calculated, ±0.7 kcal/mol per atom)

KNa2IrF6
Space group Fm-3m (No. 225), 40 atoms in the conventional cell
Cell: a = 8.790 Å
K ×4 at 0.5000 0.5000 0.5000
Na ×8 at 0.7500 0.2500 0.2500
Ir ×4 at 0.0000 0.5000 0.5000
F ×24 at 0.2267 0.5000 0.5000
Volume 169.8 Å³ per formula unit, formation energy -515 kcal/mol

Mg149Cl
Space group Amm2 (No. 38), 300 atoms in the conventional cell
Cell: a = 15.559 Å, b = 15.926 Å, c = 27.535 Å
Mg ×4 at 0.5000 0.1129 0.1048
Mg ×4 at 0.5000 0.9005 0.9013
Mg ×2 at 0.5000 0.5000 0.3007
Mg ×4 at 0.5000 0.3034 0.0995
Mg ×4 at 0.5000 0.4010 0.2003
Mg ×4 at 0.5000 0.2033 0.9995
Mg ×4 at 0.5000 0.3003 0.8997
Mg ×2 at 0.5000 0.5000 0.0997
Mg ×4 at 0.5000 0.4013 0.9991
Mg ×4 at 0.5000 0.6992 0.3008
Mg ×4 at 0.5000 0.7972 0.2021
Mg ×4 at 0.5000 0.4000 0.7998
Mg ×2 at 0.5000 0.5000 0.8991
Mg ×2 at 0.5000 0.5000 0.6999
Mg ×4 at 0.3333 0.5000 0.1663
Mg ×8 at 0.3335 0.4001 0.2665
Mg ×8 at 0.3335 0.3004 0.1664
Mg ×8 at 0.3330 0.4005 0.0660
Mg ×8 at 0.3331 0.4000 0.8661
Mg ×4 at 0.3330 0.5000 0.7664
Mg ×8 at 0.3332 0.1999 0.8664
Mg ×8 at 0.3329 0.3008 0.9661
Mg ×8 at 0.3332 0.3999 0.6665
Mg ×8 at 0.3325 0.2009 0.0661
Mg ×4 at 0.3338 0.5000 0.3671
Mg ×4 at 0.3326 0.5000 0.9659
Mg ×8 at 0.3329 0.2999 0.7666
Mg ×8 at 0.3328 0.1007 0.9662
Mg ×4 at 0.3302 0.5000 0.5669
Mg ×4 at 0.1681 0.5000 0.4995
Mg ×8 at 0.1668 0.3002 0.0995
Mg ×4 at 0.1669 0.5000 0.2996
Mg ×8 at 0.1667 0.4001 0.1996
Mg ×4 at 0.1667 0.5000 0.0996
Mg ×8 at 0.1665 0.3000 0.8994
Mg ×4 at 0.1666 0.5000 0.6995
Mg ×4 at 0.1664 0.5000 0.8994
Mg ×8 at 0.1665 0.4000 0.7996
Mg ×8 at 0.1666 0.2002 0.1995
Mg ×8 at 0.1666 0.3000 0.2994
Mg ×8 at 0.1662 0.4003 0.9994
Mg ×8 at 0.1656 0.1003 0.0996
Mg ×8 at 0.1664 0.3998 0.3994
Mg ×8 at 0.1660 0.2005 0.9993
Mg ×4 at 0.0000 0.0998 0.9663
Mg ×2 at 0.0000 0.5000 0.3661
Mg ×4 at 0.0000 0.2004 0.0663
Mg ×4 at 0.0000 0.4001 0.2661
Mg ×4 at 0.0000 0.3001 0.1662
Mg ×4 at 0.0000 0.4001 0.0662
Mg ×2 at 0.0000 0.5000 0.1662
Mg ×4 at 0.0000 0.1999 0.8662
Mg ×4 at 0.0000 0.3001 0.9661
Mg ×2 at 0.0000 0.5000 0.9661
Mg ×4 at 0.0000 0.2999 0.7662
Mg ×4 at 0.0000 0.4001 0.8661
Mg ×2 at 0.0000 0.5000 0.7662
Mg ×4 at 0.0000 0.3999 0.6664
Mg ×2 at 0.0000 0.5000 0.5661
Cl ×2 at 0.5000 0.5000 0.5429
Volume 3411.5 Å³ per formula unit, formation energy -30 kcal/mol